## Cs2BeO2 polymorphs (calculated, machine-learned potential, ±7 meV/atom)

1) I4/mmm, 118.4 Å³ per formula unit, relative energy 88 meV/atom; a = 4.307 Å, c = 12.771 Å
   Cs (0.500, 0.500, 0.845): 5 O at 2.97–3.09 Å
   Be (0.000, 0.000, 0.000): 2 O at 1.43 Å
   O (0.500, 0.500, 0.612): 1 Be at 1.43 Å, 5 Cs at 2.97–3.09 Å

2) P2_1/c, 106.1 Å³ per formula unit, relative energy 0 meV/atom; a = 8.047 Å, b = 6.046 Å, c = 11.655 Å, β = 131.5 °
   Cs (0.376, 0.052, 0.269): 6 O at 2.94–3.68 Å
   Cs (0.796, 0.395, 0.619): 6 O at 2.86–3.86 Å
   Be (0.094, 0.437, 0.978): 3 O at 1.50–1.59 Å
   O (0.162, 0.601, 0.110): 2 Be at 1.59 Å, 5 Cs at 2.95–3.63 Å
   O (0.770, 0.859, 0.560): 1 Be at 1.50 Å, 7 Cs at 2.86–3.86 Å